Crystal structures of RbMg6HfO7 (calculated, ±7 meV/atom)

a) P4mm, 205.8 Å³ per formula unit, energy above the lowest 0 meV/atom
   Rb: 5 O at 3.05–3.33 Å
   Hf: 5 O at 2.07–2.23 Å
   Mg: 3 to 6 O at 1.99–2.25 Å
   O: 1 to 6 Mg at 1.99–2.25 Å, 0 to 2 Rb at 3.05–3.33 Å, 0 to 2 Hf at 2.07–2.23 Å
b) P4mm, 220.5 Å³ per formula unit, energy above the lowest 197 meV/atom
   Rb: 4 O at 2.67 Å
   Hf: 5 O at 1.96–2.10 Å
   Mg: 3 to 6 O at 1.88–2.44 Å
   O: 0 to 2 Hf at 1.96–2.10 Å, 3 to 6 Mg at 1.88–2.44 Å, 0 to 2 Rb at 2.67 Å
c) Pmm2, 224.6 Å³ per formula unit, energy above the lowest 175 meV/atom
   Rb: 4 O at 2.66 Å
   Hf: 6 O at 2.02–2.12 Å
   Mg: 2 to 5 O at 1.88–2.36 Å
   O: 0 to 2 Hf at 2.02–2.12 Å, 2 to 6 Mg at 1.88–2.36 Å, 0 to 2 Rb at 2.66 Å
d) P4mm, 214.4 Å³ per formula unit, energy above the lowest 48 meV/atom
   Rb: 8 O at 2.88–3.22 Å
   Hf: 6 O at 1.88–2.86 Å
   Mg: 1 to 5 O at 1.92–2.11 Å
   O: 0 to 5 Mg at 1.92–2.11 Å, 0 to 2 Hf at 1.88–2.86 Å, 0 to 4 Rb at 2.88–3.22 Å

* * *

Crystal structures of RbMg6MnO8 (±2 kcal/mol)

1) Pmm2, 186.9 Å³ per formula unit, energy above the lowest 0.0 kcal/mol
   Rb: 10 O at 2.37–3.37 Å
   Mg: 5 O at 1.90–2.30 Å
   Mn: 5 O at 1.83–2.10 Å
   O: 0 to 2 Mn at 1.83–2.10 Å, 3 to 5 Mg at 1.90–2.30 Å, 0 to 2 Rb at 2.37–3.37 Å

2) P4/mmm, 172.6 Å³ per formula unit, energy above the lowest 41.9 kcal/mol
   Rb: 6 O at 2.20–2.51 Å
   Mg: 6 O at 1.95–2.40 Å
   Mn: 6 O at 2.20–2.30 Å
   O: 2 to 6 Mg at 1.95–2.40 Å, 0 to 2 Mn at 2.20–2.30 Å, 0 to 2 Rb at 2.20–2.51 Å

* * *

Crystal structures of RbMg6Mo (±5 kJ/mol)

a) P-6m2, 183.7 Å³ per formula unit, energy above the lowest 33.0 kJ/mol; a = 6.429 Å, c = 5.131 Å
   Rb (0.333, 0.667, 0.000): 12 Mg at 3.22 Å, 6 Mo at 4.51 Å, 2 Rb at 5.13 Å
   Mg (0.816, 0.633, 0.000): 6 Mg at 2.89–3.20 Å, 2 Mo at 3.06 Å, 2 Rb at 3.22 Å
   Mg (0.157, 0.315, 0.500): 8 Mg at 3.04–3.39 Å, 2 Mo at 3.22 Å, 2 Rb at 3.23 Å
   Mo (0.667, 0.333, 0.500): 12 Mg at 3.06–3.22 Å, 6 Rb at 4.51 Å
b) P4/mmm, 197.4 Å³ per formula unit, energy above the lowest 0.0 kJ/mol; a = 6.856 Å, c = 4.200 Å
   Rb (0.000, 0.000, 0.500): 12 Mg at 3.43–3.54 Å, 2 Rb at 4.20 Å
   Mg (0.000, 0.500, 0.500): 8 Mg at 3.24 Å, 2 Mo at 3.43 Å, 2 Rb at 3.43 Å
   Mg (0.706, 0.294, 0.000): 6 Mg at 2.83–3.24 Å, 2 Mo at 2.90 Å, 2 Rb at 3.54 Å
   Mo (0.500, 0.500, 0.500): 12 Mg at 2.90–3.43 Å

* * *

Crystal structures of RbMg6Sb (±1.2 kcal/mol)

A) Amm2, 265.0 Å³ per formula unit, relative energy 2.9 kcal/mol
   Rb: 2 Sb at 3.77 Å, 8 Mg at 3.94–4.09 Å, 2 Rb at 5.07 Å
   Mg: 1 Sb at 2.97 Å, 8 Mg at 3.03–3.28 Å, 1 Rb at 4.09 Å
   Mg: 6 Mg at 2.97–3.28 Å, 2 Sb at 3.03 Å, 2 Rb at 3.94 Å
   Mg: 8 Mg at 3.07–3.26 Å, 2 Rb at 3.94 Å
   Mg: 8 Mg at 3.03–3.13 Å
   Sb: 6 Mg at 2.97–3.03 Å, 2 Rb at 3.77 Å
B) Pm, 264.7 Å³ per formula unit, relative energy 2.9 kcal/mol
   Rb: 2 Sb at 3.77 Å, 8 Mg at 3.94–4.11 Å, 2 Rb at 5.07 Å
   Mg: 1 Sb at 2.97 Å, 8 Mg at 3.03–3.28 Å, 1 Rb at 4.11 Å
   Mg: 1 Sb at 2.96 Å, 8 Mg at 3.03–3.28 Å, 1 Rb at 4.07 Å
   Mg: 6 Mg at 2.97–3.28 Å, 2 Sb at 3.03 Å, 2 Rb at 3.94 Å
   Mg: 6 Mg at 2.97–3.28 Å, 2 Sb at 3.02 Å, 2 Rb at 3.94 Å
   Mg: 8 Mg at 3.07–3.26 Å, 2 Rb at 3.94 Å
   Mg: 8 Mg at 3.03–3.14 Å
   Sb: 6 Mg at 2.96–3.03 Å, 2 Rb at 3.77 Å
C) Pm, 230.0 Å³ per formula unit, relative energy 0.0 kcal/mol
   Rb: 2 Sb at 3.47 Å, 12 Mg at 3.50–4.41 Å, 2 Rb at 4.12 Å
   Mg: 2 Sb at 2.92 Å, 7 Mg at 3.10–3.44 Å, 1 Rb at 3.86 Å
   Mg: 2 Sb at 2.86 Å, 8 Mg at 3.10–3.39 Å, 1 Rb at 4.41 Å
   Mg: 7 Mg at 3.12–3.41 Å, 2 Rb at 3.50–3.52 Å
   Mg: 1 Sb at 2.89 Å, 8 Mg at 3.12–3.45 Å, 2 Rb at 3.85 Å
   Mg: 8 Mg at 3.10–3.45 Å, 2 Rb at 3.87 Å
   Mg: 1 Sb at 3.10 Å, 6 Mg at 3.35–3.44 Å, 4 Rb at 4.18–4.21 Å
   Sb: 6 Mg at 2.86–3.10 Å, 2 Rb at 3.47 Å